Crystal structures (calculated, ±5 kJ/mol per atom)

### Cs2AgTaF6
Space group Fm-3m (No. 225), 40 atoms in the conventional cell
Cell: a = 10.157 Å
Cs ×8 at 0.2500 0.2500 0.2500; neighbours 12 F at 3.65 Å
Ta ×4 at 0.5000 0.5000 0.5000; neighbours 6 F at 1.90 Å
Ag ×4 at 0.0000 0.0000 0.0000
F ×24 at 0.0000 0.0000 0.3133; neighbours 1 Ta at 1.90 Å, 4 Cs at 3.65 Å
Volume 261.9 Å³ per formula unit, formation energy -2476 kJ/mol

### Hg3AsS4Br
Space group P6_3mc (No. 186), 18 atoms in the conventional cell
Cell: a = 7.414 Å, c = 9.216 Å
Hg ×6 at 0.9917 0.4958 0.7457; neighbours 3 S at 2.45–2.52 Å, 2 Br at 2.99–3.31 Å
As ×2 at 0.0000 0.0000 0.2276; neighbours 3 S at 2.28 Å
S ×6 at 0.8512 0.1488 0.3618; neighbours 1 As at 2.28 Å, 2 Hg at 2.52 Å
S ×2 at 0.3333 0.6667 0.1055; neighbours 3 Hg at 2.45 Å
Br ×2 at 0.3333 0.6667 0.5246; neighbours 6 Hg at 2.99–3.31 Å
Volume 219.3 Å³ per formula unit, formation energy -267 kJ/mol

### RuCo
Space group P-6m2 (No. 187), 2 atoms in the conventional cell
Cell: a = 2.624 Å, c = 4.083 Å
Co ×1 at 0.0000 0.0000 0.5000; neighbours 6 Ru at 2.54 Å, 6 Co at 2.62 Å
Ru ×1 at 0.6667 0.3333 0.0000; neighbours 6 Co at 2.54 Å, 6 Ru at 2.62 Å
Volume 24.3 Å³ per formula unit, formation energy 32 kJ/mol

### Mg16EuAl12
Space group I-43m (No. 217), 58 atoms in the conventional cell
Cell: a = 10.533 Å
Eu ×2 at 0.5000 0.5000 0.5000; neighbours 12 Al at 3.24 Å, 4 Mg at 3.28 Å
Mg ×8 at 0.1799 0.8201 0.8201; neighbours 6 Mg at 3.02–3.51 Å, 6 Al at 3.18 Å, 1 Eu at 3.28 Å
Mg ×24 at 0.6420 0.3580 0.0383; neighbours 5 Al at 2.84–3.17 Å, 8 Mg at 3.02–3.51 Å
Al ×24 at 0.4086 0.5914 0.7789; neighbours 3 Al at 2.72–2.79 Å, 7 Mg at 2.84–3.18 Å, 1 Eu at 3.24 Å
Volume 584.2 Å³ per formula unit, formation energy -200 kJ/mol

---

Crystal structure (±0.05 eV per atom)

### Cs3CdH5
Space group I4/mcm (No. 140), 36 atoms in the conventional cell
Cell: a = 8.208 Å, c = 12.541 Å
Cs ×8; neighbours 8 H at 3.02–3.26 Å
Cs ×4; neighbours 10 H at 3.14–3.42 Å
Cd ×4; neighbours 4 H at 1.83 Å
H ×4; neighbours 6 Cs at 3.02–3.14 Å
H ×16; neighbours 1 Cd at 1.83 Å, 5 Cs at 3.04–3.42 Å
Volume 211.2 Å³ per formula unit, formation energy -2.14 eV per formula unit